Crystal structures (computed, ±0.05 eV per atom)

CsH
Space group Pm-3m (No. 221), 2 atoms in the conventional cell
Cell: a = 3.751 Å
Cs ×1 at 0.5000 0.5000 0.5000; neighbours 8 H at 3.25 Å
H ×1 at 0.0000 0.0000 0.0000; neighbours 8 Cs at 3.25 Å
Volume 52.8 Å³ per formula unit, formation energy -0.46 eV per formula unit

---

Ba2MgMn2O6
Space group P1 (No. 1), 11 atoms in the conventional cell
Cell: a = 5.540 Å, b = 5.666 Å, c = 5.926 Å, α = 63.60 °, β = 86.74 °, γ = 73.10 °
Ba ×1 at 0.7056 0.2930 0.3801; neighbours 10 O at 2.60–3.59 Å
Ba ×1 at 0.3608 0.7701 0.6166; neighbours 9 O at 2.56–3.38 Å
Mg ×1 at 0.9782 0.4155 0.8440; neighbours 4 O at 1.92–1.98 Å
Mn ×1 at 0.4872 0.0315 0.9835; neighbours 6 O at 1.91–2.63 Å, 1 Mn at 2.75 Å
Mn ×1 at 0.0050 0.8753 0.0761; neighbours 5 O at 1.88–2.28 Å, 1 Mn at 2.75 Å
O ×1 at 0.3545 0.7224 0.0679; neighbours 2 Mn at 1.88–1.95 Å, 3 Ba at 2.56–3.38 Å
O ×1 at 0.7182 0.8253 0.2876; neighbours 2 Mn at 1.94–1.97 Å, 3 Ba at 2.68–2.92 Å
O ×1 at 0.8940 0.7701 0.8431; neighbours 2 Mn at 1.92–2.63 Å, 1 Mg at 1.92 Å, 4 Ba at 2.85–3.48 Å
O ×1 at 0.1126 0.1091 0.1831; neighbours 2 Mn at 1.94–2.36 Å, 1 Mg at 1.98 Å, 2 Ba at 2.58–2.64 Å
O ×1 at 0.6943 0.2774 0.8580; neighbours 2 Mn at 1.93–2.28 Å, 1 Mg at 1.93 Å, 3 Ba at 2.65–3.14 Å
O ×1 at 0.2644 0.2644 0.6830; neighbours 1 Mn at 1.91 Å, 1 Mg at 1.98 Å, 4 Ba at 2.89–3.59 Å
Volume 158.9 Å³ per formula unit, formation energy -27.66 eV per formula unit

---

Cu3Mo12S16
Space group P1 (No. 1), 31 atoms in the conventional cell
Cell: a = 6.455 Å, b = 8.736 Å, c = 9.481 Å, α = 89.79 °, β = 88.59 °, γ = 83.77 °
Cu ×1 at 0.0796 0.5375 0.4198; neighbours 4 S at 2.30–2.44 Å
Cu ×1 at 0.9227 0.9567 0.0926; neighbours 4 S at 2.30–2.38 Å
Cu ×1 at 0.9795 0.1494 0.7956; neighbours 4 S at 2.29–2.48 Å
Mo ×1 at 0.2112 0.5273 0.9333; neighbours 5 S at 2.39–2.49 Å, 4 Mo at 2.69–2.80 Å
Mo ×1 at 0.2224 0.0247 0.4323; neighbours 5 S at 2.40–2.47 Å, 4 Mo at 2.66–2.78 Å
Mo ×1 at 0.4031 0.1212 0.6634; neighbours 5 S at 2.40–2.50 Å, 4 Mo at 2.69–2.78 Å
Mo ×1 at 0.4592 0.8096 0.5953; neighbours 5 S at 2.40–2.46 Å, 4 Mo at 2.65–2.78 Å
Mo ×1 at 0.5421 0.6887 0.9066; neighbours 5 S at 2.40–2.47 Å, 4 Mo at 2.66–2.79 Å
Mo ×1 at 0.5957 0.3817 0.8355; neighbours 5 S at 2.39–2.54 Å, 4 Mo at 2.69–2.80 Å
Mo ×1 at 0.4015 0.6181 0.1627; neighbours 5 S at 2.40–2.48 Å, 4 Mo at 2.66–2.77 Å
Mo ×1 at 0.4510 0.3107 0.0936; neighbours 5 S at 2.40–2.48 Å, 4 Mo at 2.69–2.78 Å
Mo ×1 at 0.5470 0.1873 0.4037; neighbours 5 S at 2.41–2.46 Å, 4 Mo at 2.66–2.77 Å
Mo ×1 at 0.6005 0.8807 0.3363; neighbours 5 S at 2.40–2.49 Å, 4 Mo at 2.67–2.76 Å
Mo ×1 at 0.7811 0.9726 0.5671; neighbours 5 S at 2.43–2.49 Å, 4 Mo at 2.65–2.77 Å
Mo ×1 at 0.7837 0.4737 0.0689; neighbours 5 S at 2.39–2.46 Å, 4 Mo at 2.71–2.79 Å
S ×1 at 0.1296 0.9390 0.6721; neighbours 1 Cu at 2.29 Å, 4 Mo at 2.40–2.50 Å
S ×1 at 0.2720 0.2582 0.8806; neighbours 1 Cu at 2.36 Å, 4 Mo at 2.39–2.48 Å
S ×1 at 0.1271 0.4453 0.1775; neighbours 4 Mo at 2.40–2.49 Å, 1 Cu at 2.44 Å
S ×1 at 0.2783 0.7538 0.3827; neighbours 4 Mo at 2.40–2.49 Å, 1 Cu at 2.42 Å
S ×1 at 0.2092 0.2965 0.4994; neighbours 1 Cu at 2.31 Å, 3 Mo at 2.44–2.45 Å
S ×1 at 0.3779 0.5691 0.7078; neighbours 4 Mo at 2.39–2.47 Å
S ×1 at 0.2001 0.7953 0.0052; neighbours 1 Cu at 2.30 Å, 3 Mo at 2.43–2.46 Å
S ×1 at 0.3834 0.0686 0.2055; neighbours 4 Mo at 2.40–2.46 Å
S ×1 at 0.6156 0.9310 0.7944; neighbours 4 Mo at 2.40–2.46 Å
S ×1 at 0.7984 0.2015 0.0058; neighbours 2 Cu at 2.31–2.35 Å, 3 Mo at 2.45–2.54 Å
S ×1 at 0.6169 0.4293 0.2925; neighbours 4 Mo at 2.40–2.48 Å
S ×1 at 0.7970 0.7033 0.4943; neighbours 1 Cu at 2.30 Å, 3 Mo at 2.43–2.45 Å
S ×1 at 0.7215 0.2479 0.6182; neighbours 4 Mo at 2.44–2.47 Å, 1 Cu at 2.48 Å
S ×1 at 0.8657 0.5525 0.8266; neighbours 4 Mo at 2.40–2.46 Å
S ×1 at 0.7244 0.7435 0.1178; neighbours 1 Cu at 2.38 Å, 4 Mo at 2.39–2.48 Å
S ×1 at 0.8757 0.0557 0.3242; neighbours 1 Cu at 2.36 Å, 4 Mo at 2.41–2.49 Å
Volume 531.3 Å³ per formula unit, formation energy -21.63 eV per formula unit

---

Rb8AsO3
Space group Pm-3m (No. 221), 12 atoms in the conventional cell
Cell: a = 7.118 Å
Rb ×8 at 0.2663 0.2663 0.2663; neighbours 3 O at 3.02 Å, 1 As at 3.28 Å
As ×1 at 0.0000 0.0000 0.0000; neighbours 8 Rb at 3.28 Å
O ×3 at 0.0000 0.5000 0.5000; neighbours 8 Rb at 3.02 Å
Volume 360.7 Å³ per formula unit, formation energy -9.46 eV per formula unit